Crystal structures of Na9ZnTa5Si9O36 (computed, from a machine-learned potential, ±7 meV/atom)

a) P1, 759.4 Å³ per formula unit, energy above the lowest 2 meV/atom
   Na: 6 to 9 O at 2.26–3.05 Å
   Ta: 6 O at 1.87–2.09 Å
   Zn: 6 O at 1.98–2.34 Å
   Si: 4 O at 1.57–1.68 Å
   O: 1 Si at 1.57–1.68 Å, 0 to 1 Ta at 1.87–2.09 Å, 0 to 3 Na at 2.26–3.05 Å, 0 to 1 Zn at 1.98–2.34 Å

b) P1, 758.7 Å³ per formula unit, energy above the lowest 0 meV/atom
   Na: 6 to 9 O at 2.23–3.04 Å
   Ta: 6 O at 1.87–2.07 Å
   Zn: 6 O at 1.98–2.26 Å
   Si: 4 O at 1.57–1.66 Å
   O: 1 Si at 1.57–1.66 Å, 0 to 1 Ta at 1.87–2.07 Å, 0 to 3 Na at 2.23–3.04 Å, 0 to 1 Zn at 1.98–2.26 Å

---

Crystal structures of Na9Zr8Si4P8O48 (±12 kcal/mol)

A) P1, 1042.2 Å³ per formula unit, relative energy 461.5 kcal/mol; a = 8.536 Å, b = 8.900 Å, c = 15.717 Å, α = 98.6 °, β = 90.7 °, γ = 117.5 °
   Na: 5 to 7 O at 2.20–2.97 Å
   Zr: 6 to 8 O at 1.85–3.00 Å
   Si: 4 O at 1.58–1.71 Å
   P: 3 to 4 O at 1.49–1.92 Å
   O: 0 to 2 P at 1.49–1.92 Å, 0 to 2 Zr at 1.85–3.00 Å, 0 to 3 Na at 2.20–2.97 Å, 0 to 1 Si at 1.58–1.71 Å, 0 to 1 O at 1.46–1.51 Å
B) P1, 1054.4 Å³ per formula unit, relative energy 0.0 kcal/mol; a = 8.815 Å, b = 9.228 Å, c = 15.417 Å, α = 105.9 °, β = 90.5 °, γ = 117.6 °
   Na: 4 to 8 O at 2.21–3.05 Å
   Zr: 5 to 7 O at 1.82–2.37 Å
   Si: 3 to 4 O at 1.59–1.69 Å
   P: 3 to 4 O at 1.51–1.61 Å
   O: 0 to 1 P at 1.51–1.61 Å, 1 Zr at 1.82–2.37 Å, 0 to 1 Si at 1.59–1.69 Å, 0 to 2 Na at 2.21–3.05 Å, 0 to 1 O at 1.48–1.50 Å

---

Crystal structures of NaAc3 (±0.6 kcal/mol)

1) Pm-3m, 168.9 Å³ per formula unit, energy above the lowest 0.0 kcal/mol; a = 5.527 Å
   Na (0.500, 0.500, 0.500): 12 Ac at 3.91 Å
   Ac (0.500, 0.000, 0.000): 4 Na at 3.91 Å, 8 Ac at 3.91 Å

2) Fm-3m, 168.2 Å³ per formula unit, energy above the lowest 2.7 kcal/mol; a = 8.763 Å
   Na (0.000, 0.000, 0.000): 14 Ac at 3.79–4.38 Å
   Ac (0.250, 0.750, 0.750): 10 Ac at 3.79–4.38 Å, 4 Na at 3.79 Å
   Ac (0.000, 0.000, 0.500): 8 Ac at 3.79 Å, 6 Na at 4.38 Å

---

Crystal structures of NaAg2Sn

1) Amm2, 80.9 Å³ per formula unit, relative energy 7.2 kcal/mol; a = 4.711 Å, b = 3.106 Å, c = 11.063 Å
   Na (0.500, 0.000, 0.418): 7 Ag at 2.88–3.07 Å, 2 Na at 3.11 Å, 4 Sn at 3.38 Å
   Ag (0.500, 0.000, 0.678): 4 Ag at 2.84–3.11 Å, 3 Na at 2.88–3.07 Å, 4 Sn at 3.00 Å
   Ag (0.000, 0.500, 0.321): 4 Ag at 2.84–3.11 Å, 3 Sn at 2.93–3.03 Å, 4 Na at 3.02 Å
   Sn (0.000, 0.500, 0.586): 7 Ag at 2.93–3.03 Å, 2 Sn at 3.11 Å, 4 Na at 3.38 Å
2) Fm-3m, 77.6 Å³ per formula unit, relative energy 0.0 kcal/mol; a = 6.772 Å
   Na (0.000, 0.000, 0.500): 8 Ag at 2.93 Å, 6 Sn at 3.39 Å
   Ag (0.250, 0.750, 0.750): 4 Na at 2.93 Å, 4 Sn at 2.93 Å, 6 Ag at 3.39 Å
   Sn (0.000, 0.500, 0.500): 8 Ag at 2.93 Å, 6 Na at 3.39 Å

---

Crystal structures of NaAgC2O4 (±5 kJ/mol)

A) Pc, 95.4 Å³ per formula unit, relative energy 3.3 kJ/mol
   Na: 6 O at 2.31–2.60 Å
   Ag: 5 O at 2.32–2.71 Å
   C: 2 O at 1.25 Å, 1 C at 1.56 Å
   C: 2 O at 1.25 Å, 1 C at 1.56 Å
   O: 1 C at 1.25 Å, 1 Na at 2.32 Å, 1 Ag at 2.35 Å
   O: 1 C at 1.25 Å, 2 Na at 2.31–2.60 Å, 1 Ag at 2.59 Å
   O: 1 C at 1.25 Å, 1 Na at 2.32 Å, 2 Ag at 2.38–2.71 Å
   O: 1 C at 1.26 Å, 1 Ag at 2.32 Å, 2 Na at 2.34–2.51 Å

B) P2_1, 94.1 Å³ per formula unit, relative energy 0.0 kJ/mol
   Na: 6 O at 2.29–2.60 Å
   Ag: 4 O at 2.31–2.65 Å
   C: 2 O at 1.25 Å, 1 C at 1.56 Å
   C: 2 O at 1.25 Å, 1 C at 1.56 Å
   O: 1 C at 1.25 Å, 3 Na at 2.31–2.53 Å
   O: 1 C at 1.26 Å, 2 Ag at 2.35–2.40 Å
   O: 1 C at 1.25 Å, 1 Na at 2.30 Å, 1 Ag at 2.31 Å
   O: 1 C at 1.25 Å, 2 Na at 2.29–2.60 Å, 1 Ag at 2.65 Å

C) P-1, 95.0 Å³ per formula unit, relative energy 2.2 kJ/mol
   Na: 6 O at 2.29–2.53 Å
   Ag: 4 O at 2.32–2.45 Å
   C: 2 O at 1.25 Å, 1 C at 1.56 Å
   C: 2 O at 1.25 Å, 1 C at 1.56 Å
   O: 1 C at 1.26 Å, 1 Ag at 2.32 Å, 2 Na at 2.33–2.46 Å
   O: 1 C at 1.25 Å, 3 Na at 2.33–2.53 Å
   O: 1 C at 1.25 Å, 1 Na at 2.29 Å, 1 Ag at 2.45 Å
   O: 1 C at 1.25 Å, 2 Ag at 2.35–2.40 Å

---

Crystal structures of NaAgI2O3

a) P2_1, 145.5 Å³ per formula unit, energy above the lowest 35.4 kJ/mol; a = 8.983 Å, b = 6.735 Å, c = 19.245 Å, β = 90.4 °
   Na: 5 O at 2.23–2.94 Å, 1 to 3 I at 3.22–3.79 Å
   Ag: 1 O at 2.33–2.40 Å, 3 to 4 I at 2.75–3.66 Å
   I: 0 to 4 Ag at 2.75–3.66 Å, 0 to 3 Na at 3.22–3.79 Å, 0 to 3 O at 1.98–2.11 Å
   O: 0 to 1 O at 1.44–1.48 Å, 0 to 2 I at 1.98–2.11 Å, 1 to 2 Na at 2.23–2.94 Å, 0 to 1 Ag at 2.33–2.40 Å

b) P-1, 172.0 Å³ per formula unit, energy above the lowest 0.0 kJ/mol; a = 7.887 Å, b = 8.672 Å, c = 20.463 Å, α = 89.5 °, β = 79.5 °, γ = 89.9 °
   Na: 3 O at 2.29–2.70 Å, 2 to 3 I at 3.11–3.50 Å
   Ag: 1 O at 2.24–2.37 Å, 2 to 3 I at 2.72–3.66 Å
   I: 0 to 1 O at 1.96 Å, 0 to 3 Ag at 2.72–3.66 Å, 0 to 3 Na at 3.11–3.50 Å
   O: 0 to 1 O at 1.21 Å, 0 to 2 Na at 2.29–2.70 Å, 0 to 1 I at 1.96 Å, 0 to 1 Ag at 2.24–2.37 Å